Relaxed crystal structure (computed, from a machine-learned potential, ±1.2 kcal/mol per atom)

### SrC2
Space group C2/c (No. 15), 12 atoms in the conventional cell
Cell: a = 6.997 Å, b = 4.452 Å, c = 7.625 Å, β = 107.17 °
Sr ×4 at 0.0000 0.8213 0.2500; neighbours 10 C at 2.74–3.25 Å, 12 Sr at 4.13–4.77 Å
C ×8 at 0.7794 0.3568 0.0553; neighbours 1 C at 1.26 Å, 5 Sr at 2.74–3.25 Å
Volume 56.7 Å³ per formula unit, formation energy -14 kcal/mol

Relaxed crystal structures (±5 kJ/mol per atom)

SrH3C3O7
Space group P2_1/c (No. 14), 56 atoms in the conventional cell
Cell: a = 5.770 Å, b = 16.772 Å, c = 7.951 Å, β = 128.20 °
Sr ×4 at 0.1435 0.0817 0.3798; neighbours 9 O at 2.54–2.97 Å
H ×4 at 0.7541 0.4306 0.2800; neighbours 1 O at 0.99 Å
H ×4 at 0.8221 0.3964 0.1274; neighbours 1 O at 0.98 Å
H ×4 at 0.6357 0.2544 0.6454; neighbours 1 O at 1.01 Å
C ×4 at 0.0560 0.2618 0.1333; neighbours 2 O at 1.24 Å, 1 C at 1.55 Å
C ×4 at 0.4903 0.9821 0.0854; neighbours 2 O at 1.25 Å, 1 C at 1.55 Å
C ×4 at 0.3127 0.2209 0.1540; neighbours 2 O at 1.21–1.31 Å, 1 C at 1.55 Å
O ×4 at 0.4590 0.2705 0.1229; neighbours 1 H at 1.01 Å, 1 C at 1.31 Å, 1 Sr at 2.97 Å
O ×4 at 0.9246 0.2185 0.1789; neighbours 1 C at 1.25 Å, 1 Sr at 2.63 Å
O ×4 at 0.2899 0.9363 0.3605; neighbours 2 H at 0.98 Å, 2 Sr at 2.59–2.62 Å
O ×4 at 0.7073 0.9924 0.2781; neighbours 1 C at 1.25 Å, 2 Sr at 2.59–2.61 Å
O ×4 at 0.0057 0.3327 0.0761; neighbours 1 C at 1.24 Å, 1 Sr at 2.58 Å
O ×4 at 0.2574 0.9455 0.0161; neighbours 1 C at 1.25 Å, 1 Sr at 2.54 Å
O ×4 at 0.3662 0.1505 0.1965; neighbours 1 C at 1.21 Å, 1 Sr at 2.73 Å
Volume 151.2 Å³ per formula unit, formation energy -2169 kJ/mol

---

SrH6C2O6
Space group P2_12_12_1 (No. 19), 60 atoms in the conventional cell
Cell: a = 7.293 Å, b = 7.716 Å, c = 11.758 Å
Sr ×4 at 0.0050 0.1474 0.7931; neighbours 9 O at 2.43–3.28 Å, 2 H at 2.76–2.80 Å
H ×4 at 0.8923 0.9379 0.4720; neighbours 1 O at 0.99 Å
H ×4 at 0.6387 0.2704 0.5924; neighbours 1 C at 1.10 Å
H ×4 at 0.0404 0.1180 0.2893; neighbours 1 C at 1.09 Å
H ×4 at 0.7896 0.3589 0.3614; neighbours 1 Sr at 2.76 Å
H ×4 at 0.7438 0.7287 0.8792; neighbours 1 Sr at 2.80 Å
H ×4 at 0.7205 0.5300 0.5236; neighbours 1 O at 0.97 Å
C ×4 at 0.1568 0.1211 0.3480; neighbours 2 H at 1.09 Å, 2 O at 1.36–1.46 Å
C ×4 at 0.6446 0.9267 0.5323; neighbours 3 O at 1.22–1.32 Å
O ×4 at 0.7940 0.0635 0.1371; neighbours 1 C at 1.31 Å, 1 O at 1.45 Å, 2 Sr at 3.18–3.28 Å
O ×4 at 0.1793 0.8742 0.7937; neighbours 1 C at 1.36 Å, 2 Sr at 2.43–2.46 Å
O ×4 at 0.9050 0.9433 0.6400; neighbours 1 O at 1.45 Å, 2 Sr at 2.50 Å
O ×4 at 0.4808 0.9132 0.5136; neighbours 1 C at 1.22 Å, 1 Sr at 2.64 Å
O ×4 at 0.3660 0.0376 0.9143; neighbours 1 H at 0.97 Å, 1 C at 1.46 Å, 1 Sr at 3.11 Å
O ×4 at 0.7378 0.0679 0.9471; neighbours 1 H at 0.99 Å, 1 C at 1.32 Å, 1 Sr at 2.73 Å
Volume 165.4 Å³ per formula unit, formation energy -1509 kJ/mol

---

SrH2C2O4
Space group P2_12_12_1 (No. 19), 36 atoms in the conventional cell
Cell: a = 6.792 Å, b = 7.191 Å, c = 8.701 Å
Sr ×4 at 0.5074 0.7451 0.1628; neighbours 8 O at 2.49–2.68 Å
H ×4 at 0.9616 0.5082 0.2737; neighbours 1 C at 1.10 Å
H ×4 at 0.2234 0.6959 0.4945; neighbours 1 C at 1.10 Å
C ×4 at 0.8940 0.9464 0.2026; neighbours 1 H at 1.10 Å, 2 O at 1.26 Å
C ×4 at 0.7344 0.6518 0.5069; neighbours 1 H at 1.10 Å, 2 O at 1.25 Å
O ×4 at 0.6551 0.4195 0.1062; neighbours 1 C at 1.25 Å, 2 Sr at 2.59–2.61 Å
O ×4 at 0.2476 0.4927 0.7249; neighbours 1 C at 1.26 Å, 2 Sr at 2.49–2.68 Å
O ×4 at 0.6168 0.1835 0.6059; neighbours 1 C at 1.26 Å, 2 Sr at 2.52–2.65 Å
O ×4 at 0.8634 0.4344 0.9069; neighbours 1 C at 1.26 Å, 2 Sr at 2.58–2.64 Å
Volume 106.2 Å³ per formula unit, formation energy -1437 kJ/mol

Crystal structures of SrMg6C (±5 kJ/mol)

a) Pm, 185.5 Å³ per formula unit, energy above the lowest 0.0 kJ/mol
   Sr: 1 C at 2.66 Å, 12 Mg at 3.42–3.80 Å, 2 Sr at 3.55 Å
   Mg: 1 C at 2.19 Å, 10 Mg at 3.03–3.36 Å
   Mg: 10 Mg at 3.09–3.29 Å
   Mg: 2 C at 2.24 Å, 5 Mg at 2.73–3.34 Å, 4 Sr at 3.42–3.60 Å
   Mg: 2 C at 2.24 Å, 8 Mg at 2.73–3.36 Å, 2 Sr at 3.54 Å
   Mg: 8 Mg at 3.11–3.29 Å, 2 Sr at 3.80 Å
   Mg: 5 Mg at 3.09–3.17 Å, 4 Sr at 3.54–3.59 Å
   C: 5 Mg at 2.19–2.24 Å, 1 Sr at 2.66 Å
b) Amm2, 190.5 Å³ per formula unit, energy above the lowest 106.9 kJ/mol
   Sr: 12 Mg at 3.25–3.88 Å, 2 Sr at 3.44 Å
   Mg: 2 C at 2.26 Å, 8 Mg at 2.67–3.48 Å, 1 Sr at 3.77 Å
   Mg: 8 Mg at 3.05–3.44 Å, 2 Sr at 3.25 Å
   Mg: 1 C at 2.33 Å, 8 Mg at 2.94–3.44 Å, 2 Sr at 3.88 Å
   Mg: 8 Mg at 3.05–3.44 Å, 4 Sr at 3.81 Å
   C: 6 Mg at 2.26–2.33 Å

Crystal structures of SrMg14CO16 (±7 meV/atom)

1) P1, 320.1 Å³ per formula unit, energy above the lowest 19 meV/atom; a = 4.228 Å, b = 8.685 Å, c = 8.717 Å, α = 90.0 °, β = 90.1 °, γ = 90.0 °
   Sr: 6 O at 2.14–2.41 Å
   Mg: 6 O at 1.99–2.55 Å
   C: 1 O at 1.20 Å
   O: 4 to 6 Mg at 1.99–2.55 Å, 0 to 2 Sr at 2.14–2.41 Å, 0 to 1 C at 1.20 Å
2) P1, 340.1 Å³ per formula unit, energy above the lowest 0 meV/atom; a = 4.064 Å, b = 8.278 Å, c = 10.111 Å, α = 90.5 °, β = 90.6 °, γ = 90.6 °
   Sr: 6 O at 2.27–3.17 Å
   Mg: 4 to 6 O at 1.89–2.45 Å
   C: 2 O at 1.31 Å
   O: 2 to 6 Mg at 1.89–2.45 Å, 0 to 2 Sr at 2.27–3.17 Å, 0 to 1 C at 1.31 Å

Crystal structures of SrC8N6 (±10 kJ/mol)

1) Pmna, 269.6 Å³ per formula unit, relative energy 20.0 kJ/mol; a = 8.391 Å, b = 5.823 Å, c = 11.033 Å
   Sr: 6 N at 2.59 Å
   C: 0 to 1 N at 1.16 Å, 1 to 3 C at 1.40 Å
   N: 1 C at 1.16 Å, 1 Sr at 2.59 Å
2) P31m, 230.8 Å³ per formula unit, relative energy 0.0 kJ/mol; a = 14.149 Å, c = 3.994 Å
   Sr: 9 N at 2.59–2.85 Å
   C: 1 to 3 C at 1.39–1.41 Å, 0 to 1 N at 1.16 Å
   N: 1 C at 1.16 Å, 1 to 2 Sr at 2.59–2.85 Å

Crystal structures of SrH6C2O6 (±2 kcal/mol)

a) P2_12_12_1, 154.1 Å³ per formula unit, energy above the lowest 0.0 kcal/mol
   Sr: 8 O at 2.52–2.65 Å
   H: 0 to 1 O at 0.98 Å, 0 to 1 C at 1.10 Å
   C: 1 H at 1.10 Å, 2 O at 1.25 Å
   O: 0 to 1 C at 1.25 Å, 0 to 2 Sr at 2.52–2.65 Å, 0 to 2 H at 0.98 Å
b) P2_12_12_1, 165.4 Å³ per formula unit, energy above the lowest 139.2 kcal/mol
   Sr: 9 O at 2.43–3.28 Å, 2 H at 2.76–2.80 Å
   H: 0 to 1 O at 0.97–0.99 Å, 0 to 1 C at 1.09 Å, 0 to 1 Sr at 2.76–2.80 Å
   C: 0 to 2 H at 1.09 Å, 2 to 3 O at 1.22–1.46 Å
   O: 0 to 1 C at 1.22–1.46 Å, 0 to 1 O at 1.45 Å, 1 to 2 Sr at 2.43–3.28 Å, 0 to 1 H at 0.97–0.99 Å
c) P2_12_12_1, 167.1 Å³ per formula unit, energy above the lowest 148.4 kcal/mol
   Sr: 8 O at 2.46–2.75 Å
   H: 0 to 1 O at 0.96–1.02 Å, 0 to 1 C at 1.09 Å
   C: 1 O at 1.13–1.22 Å, 0 to 2 H at 1.09 Å
   O: 0 to 2 H at 0.96–1.02 Å, 0 to 1 O at 1.50 Å, 1 to 2 Sr at 2.46–2.75 Å, 0 to 1 C at 1.13–1.22 Å

Crystal structures of SrCN2 (±7 meV/atom)

A) R-3m, 68.0 Å³ per formula unit, relative energy 1 meV/atom; a = 3.959 Å, c = 15.024 Å
   Sr (0.333, 0.667, 0.167): 6 N at 2.62 Å
   C (0.000, 0.000, 0.000): 2 N at 1.23 Å
   N (0.000, 0.000, 0.082): 1 C at 1.23 Å, 3 Sr at 2.62 Å
B) Pnma, 65.7 Å³ per formula unit, relative energy 0 meV/atom; a = 12.406 Å, b = 3.950 Å, c = 5.365 Å
   Sr (0.631, 0.750, 0.388): 6 N at 2.60–2.65 Å
   C (0.623, 0.250, 0.887): 2 N at 1.23 Å
   N (0.424, 0.750, 0.315): 1 C at 1.23 Å, 3 Sr at 2.60–2.63 Å
   N (0.326, 0.750, 0.914): 1 C at 1.23 Å, 3 Sr at 2.61–2.65 Å

Crystal structures of SrC2O4 (±1.1 kcal/mol)

A) P2_12_12_1, 84.4 Å³ per formula unit, energy above the lowest 0.0 kcal/mol; a = 3.992 Å, b = 7.162 Å, c = 11.810 Å
   Sr (0.466, 0.944, 0.118): 9 O at 2.53–2.86 Å
   C (0.103, 0.548, 0.157): 2 O at 1.24–1.27 Å, 1 C at 1.56 Å
   C (0.629, 0.913, 0.395): 2 O at 1.25 Å, 1 C at 1.56 Å
   O (0.987, 0.673, 0.092): 1 C at 1.27 Å, 3 Sr at 2.62–2.86 Å
   O (0.030, 0.523, 0.258): 1 C at 1.24 Å, 2 Sr at 2.53–2.55 Å
   O (0.507, 0.797, 0.328): 1 C at 1.25 Å, 2 Sr at 2.61–2.69 Å
   O (0.559, 0.933, 0.498): 1 C at 1.25 Å, 2 Sr at 2.53–2.69 Å

B) P2_12_12_1, 89.5 Å³ per formula unit, energy above the lowest 7.0 kcal/mol; a = 6.484 Å, b = 6.507 Å, c = 8.487 Å
   Sr (0.025, 0.793, 0.593): 8 O at 2.48–2.85 Å
   C (0.351, 0.101, 0.612): 2 O at 1.24–1.26 Å, 1 C at 1.56 Å
   C (0.421, 0.600, 0.829): 2 O at 1.25 Å, 1 C at 1.56 Å
   O (0.319, 0.015, 0.481): 1 C at 1.26 Å, 2 Sr at 2.49–2.57 Å
   O (0.210, 0.167, 0.698): 1 C at 1.24 Å, 2 Sr at 2.48–2.85 Å
   O (0.297, 0.506, 0.916): 1 C at 1.25 Å, 2 Sr at 2.51–2.71 Å
   O (0.381, 0.685, 0.700): 1 C at 1.25 Å, 2 Sr at 2.58–2.66 Å